Relaxed crystal structure (calculated, from a machine-learned potential, ±1.2 kcal/mol per atom)

### V2MnAl
Space group F-43m (No. 216), 16 atoms in the conventional cell
Cell: a = 5.979 Å
Mn ×4; neighbours 4 Al at 2.59 Å, 10 V at 2.59–2.99 Å
Al ×4; neighbours 10 V at 2.59–2.99 Å, 4 Mn at 2.59 Å
V ×4; neighbours 4 Mn at 2.59 Å, 4 V at 2.59 Å, 6 Al at 2.99 Å
V ×4; neighbours 4 V at 2.59 Å, 4 Al at 2.59 Å, 6 Mn at 2.99 Å
Volume 53.4 Å³ per formula unit, formation energy -14 kcal/mol
Same arrangement of atoms: Li2PtIn, Li2AgBi, Ta2CdBi, Ti2FeAl